## Crystal structures of Sr2TaVO6 (computed, machine-learned potential, ±1.5 kcal/mol)

a) I4/m, 122.9 Å³ per formula unit, energy above the lowest 0.0 kcal/mol; a = 5.537 Å, c = 8.016 Å
   Sr (0.000, 0.500, 0.250): 12 O at 2.62–3.00 Å
   Ta (0.500, 0.500, 0.500): 6 O at 1.97 Å
   V (0.000, 0.000, 0.500): 6 O at 1.98–2.03 Å
   O (0.000, 0.000, 0.246): 1 Ta at 1.97 Å, 1 V at 2.03 Å, 4 Sr at 2.77 Å
   O (0.715, 0.785, 0.500): 1 Ta at 1.98 Å, 1 V at 1.98 Å, 4 Sr at 2.62–3.00 Å

b) Fm-3m, 123.4 Å³ per formula unit, energy above the lowest 1.2 kcal/mol; a = 7.902 Å
   Sr (0.750, 0.250, 0.250): 12 O at 2.79 Å
   Ta (0.000, 0.500, 0.500): 6 O at 1.97 Å
   V (0.000, 0.000, 0.500): 6 O at 1.98 Å
   O (0.751, 0.500, 0.500): 1 Ta at 1.97 Å, 1 V at 1.98 Å, 4 Sr at 2.79 Å